Relaxed crystal structure (calculated, machine-learned potential, ±0.03 eV per atom)

NdRhO3
Space group Pnma (No. 62), 20 atoms in the conventional cell
Cell: a = 5.776 Å, b = 7.715 Å, c = 5.325 Å
Nd ×4 at 0.5762 0.7500 0.9762; neighbours 9 O at 2.29–3.20 Å
Rh ×4 at 0.0000 0.5000 0.0000; neighbours 6 O at 2.03–2.07 Å
O ×8 at 0.1949 0.4462 0.3159; neighbours 2 Rh at 2.06 Å, 3 Nd at 2.34–2.68 Å
O ×4 at 0.0367 0.2500 0.8884; neighbours 2 Rh at 2.03 Å, 3 Nd at 2.29–3.20 Å
Volume 59.3 Å³ per formula unit, formation energy -12.03 eV per formula unit